## Relaxed crystal structure (computed, ±0.03 eV per atom)

### K2ZnSi3O8
Space group P1 (No. 1), 14 atoms in the conventional cell
Cell: a = 5.153 Å, b = 6.680 Å, c = 6.721 Å, α = 85.13 °, β = 68.60 °, γ = 67.41 °
K ×1 at 0.7232 0.2919 0.1850; neighbours 9 O at 2.69–3.42 Å
K ×1 at 0.2692 0.6953 0.7918; neighbours 10 O at 2.58–3.48 Å
Zn ×1 at 0.4288 0.8759 0.2199; neighbours 4 O at 1.94 Å
Si ×1 at 0.6034 0.0896 0.7491; neighbours 4 O at 1.57–1.65 Å
Si ×1 at 0.0697 0.2874 0.5990; neighbours 4 O at 1.57–1.66 Å
Si ×1 at 0.9307 0.7091 0.3974; neighbours 4 O at 1.59–1.66 Å
O ×1 at 0.7303 0.2858 0.7287; neighbours 2 Si at 1.65 Å, 2 K at 2.79–3.06 Å
O ×1 at 0.6744 0.6602 0.3577; neighbours 1 Si at 1.59 Å, 1 Zn at 1.94 Å, 2 K at 2.69–2.87 Å
O ×1 at 0.2479 0.2010 0.7698; neighbours 2 Si at 1.65 Å, 3 K at 3.00–3.36 Å
O ×1 at 0.2108 0.7055 0.1899; neighbours 1 Si at 1.59 Å, 1 Zn at 1.95 Å, 2 K at 2.58–2.99 Å
O ×1 at 0.7900 0.9504 0.5218; neighbours 2 Si at 1.61–1.65 Å, 2 K at 3.09–3.44 Å
O ×1 at 0.2349 0.1590 0.3738; neighbours 1 Si at 1.57 Å, 1 Zn at 1.94 Å, 2 K at 2.81–3.13 Å
O ×1 at 0.6509 0.9507 0.9430; neighbours 1 Si at 1.57 Å, 1 Zn at 1.94 Å, 3 K at 2.80–3.48 Å
O ×1 at 0.0337 0.5402 0.5752; neighbours 2 Si at 1.63–1.66 Å, 3 K at 2.68–3.42 Å
Volume 198.4 Å³ per formula unit, formation energy -39.54 eV per formula unit

---

## Relaxed crystal structures (±5 kJ/mol per atom)

### MgMo2W2Te4Se2S2
Space group Cm (No. 8), 26 atoms in the conventional cell
Cell: a = 5.812 Å, b = 3.355 Å, c = 39.643 Å, β = 92.83 °
Mg ×2; neighbours 1 S at 2.70 Å, 1 Se at 2.90 Å
Te ×2; neighbours 3 Mo at 2.69 Å
Te ×2; neighbours 3 Mo at 2.69 Å
Te ×2; neighbours 3 Mo at 2.69 Å
Te ×2; neighbours 3 Mo at 2.69 Å
Mo ×2; neighbours 6 Te at 2.69 Å, 6 Mo at 3.36 Å
Mo ×2; neighbours 6 Te at 2.69 Å, 6 Mo at 3.36 Å
W ×2; neighbours 6 Se at 2.54 Å
W ×2; neighbours 6 S at 2.45 Å
Se ×2; neighbours 3 W at 2.54 Å, 1 Mg at 2.90 Å
Se ×2; neighbours 3 W at 2.54 Å
S ×2; neighbours 3 W at 2.45 Å, 1 Mg at 2.70 Å
S ×2; neighbours 3 W at 2.45 Å
Volume 386.1 Å³ per formula unit, formation energy -524 kJ/mol

---

### CoCrH18C6N12
Space group R-3 (No. 148), 114 atoms in the conventional cell
Cell: a = 11.055 Å, c = 10.736 Å
Cr ×3; neighbours 6 C at 2.06 Å
Co ×3; neighbours 6 N at 1.97 Å
H ×18; neighbours 1 N at 1.03 Å
H ×18; neighbours 1 N at 1.02 Å
H ×18; neighbours 1 N at 1.02 Å
C ×18; neighbours 1 N at 1.17 Å, 1 Cr at 2.06 Å
N ×18; neighbours 3 H at 1.02 Å, 1 Co at 1.97 Å
N ×18; neighbours 1 C at 1.17 Å
Volume 378.8 Å³ per formula unit, formation energy -486 kJ/mol